# Relaxed crystal structure (computed, ±0.03 eV/atom)

Na2Sc4Hf4Si3S9O48
Space group P1 (No. 1), 210 atoms in the conventional cell
Cell: a = 8.770 Å, b = 15.208 Å, c = 22.838 Å, α = 90.13 °, β = 90.10 °, γ = 90.01 °
Na: neighbours 5 to 6 O at 2.23–2.93 Å
Hf: neighbours 6 O at 1.87–2.23 Å
Sc: neighbours 6 O at 1.85–2.26 Å
Si: neighbours 4 O at 1.58–1.65 Å
S: neighbours 4 O at 1.44–1.50 Å
O: neighbours 0 to 1 Si at 1.58–1.65 Å, 0 to 1 Sc at 1.85–2.26 Å, 0 to 1 Na at 2.23–2.93 Å, 0 to 1 Hf at 1.87–2.23 Å, 0 to 1 S at 1.44–1.50 Å
Volume 1015.3 Å³ per formula unit, formation energy −2.557 eV/atom


# Relaxed crystal structures (±0.7 kcal/mol per atom)

### Na3HfTaSi3O12
Space group Cc (No. 9), 240 atoms in the conventional cell
Cell: a = 15.595 Å, b = 9.013 Å, c = 22.036 Å, β = 90.37 °
Na ×4 at 0.4896 0.4681 0.4979; neighbours 6 O at 2.31–2.62 Å
Na ×4 at 0.3334 0.0068 0.8321; neighbours 6 O at 2.41–2.51 Å
Na ×4 at 0.6648 0.0063 0.1650; neighbours 6 O at 2.45–2.51 Å
Na ×4 at 0.1855 0.1807 0.2482; neighbours 8 O at 2.39–3.04 Å
Na ×4 at 0.4971 0.1424 0.2492; neighbours 8 O at 2.41–2.89 Å
Na ×4 at 0.6501 0.6801 0.5716; neighbours 7 O at 2.37–2.99 Å
Na ×4 at 0.8310 0.1354 0.5835; neighbours 8 O at 2.40–2.94 Å
Na ×4 at 0.4871 0.1918 0.9181; neighbours 8 O at 2.38–3.04 Å
Na ×4 at 0.1642 0.1382 0.9146; neighbours 8 O at 2.41–2.92 Å
Hf ×4 at 0.9988 1.0000 0.3546; neighbours 6 O at 1.96–2.13 Å
Hf ×4 at 0.3357 0.0021 0.6886; neighbours 6 O at 1.96–2.13 Å
Hf ×4 at 0.6660 0.9987 0.0213; neighbours 6 O at 1.97–2.13 Å
Ta ×4 at 0.4981 0.4968 0.6459; neighbours 6 O at 1.91–2.05 Å
Ta ×4 at 0.3331 0.9965 0.9786; neighbours 6 O at 1.89–2.06 Å
Ta ×4 at 0.6680 0.9989 0.3118; neighbours 6 O at 1.91–2.06 Å
Si ×4 at 0.6462 0.3514 0.2519; neighbours 4 O at 1.60–1.66 Å
Si ×4 at 0.8519 0.8608 0.2462; neighbours 4 O at 1.59–1.64 Å
Si ×4 at 0.5011 0.7946 0.2538; neighbours 4 O at 1.60–1.66 Å
Si ×4 at 0.4798 0.8493 0.5851; neighbours 4 O at 1.60–1.66 Å
Si ×4 at 0.1857 0.8544 0.5851; neighbours 4 O at 1.60–1.66 Å
Si ×4 at 0.3365 0.2912 0.5826; neighbours 4 O at 1.59–1.65 Å
Si ×4 at 0.8128 0.8566 0.9213; neighbours 4 O at 1.59–1.66 Å
Si ×4 at 0.5180 0.8610 0.9123; neighbours 4 O at 1.60–1.65 Å
Si ×4 at 0.6705 0.2962 0.9167; neighbours 4 O at 1.60–1.65 Å
O ×4 at 0.1052 0.9173 0.3129; neighbours 1 Si at 1.61 Å, 1 Hf at 2.04 Å, 2 Na at 2.47–3.04 Å
O ×4 at 0.4177 0.4048 0.2987; neighbours 1 Si at 1.59 Å, 1 Hf at 1.96 Å, 1 Na at 2.89 Å
O ×4 at 0.4984 0.7045 0.3162; neighbours 1 Si at 1.60 Å, 1 Hf at 2.03 Å, 1 Na at 2.44 Å
O ×4 at 0.8942 0.0810 0.6824; neighbours 1 Si at 1.64 Å, 1 Ta at 1.97 Å, 1 Na at 2.44 Å
O ×4 at 0.5798 0.6124 0.6946; neighbours 1 Si at 1.66 Å, 1 Ta at 1.96 Å, 2 Na at 2.83–2.99 Å
O ×4 at 0.5061 0.3277 0.6977; neighbours 1 Si at 1.66 Å, 1 Ta at 1.91 Å, 1 Na at 3.01 Å
O ×4 at 0.4369 0.9039 0.6468; neighbours 1 Si at 1.60 Å, 1 Hf at 2.03 Å, 1 Na at 2.47 Å
O ×4 at 0.2438 0.8835 0.6441; neighbours 1 Si at 1.60 Å, 1 Hf at 2.04 Å, 2 Na at 2.54–2.94 Å
O ×4 at 0.3282 0.1805 0.6383; neighbours 1 Si at 1.59 Å, 1 Hf at 1.96 Å
O ×4 at 0.2338 0.0698 0.0256; neighbours 1 Si at 1.66 Å, 1 Ta at 1.98 Å, 2 Na at 2.74–2.80 Å
O ×4 at 0.4165 0.1085 0.0270; neighbours 1 Si at 1.66 Å, 1 Ta at 1.96 Å, 2 Na at 2.75–2.94 Å
O ×4 at 0.3426 0.8152 0.0217; neighbours 1 Si at 1.65 Å, 1 Ta at 1.89 Å
O ×4 at 0.7740 0.9135 0.9839; neighbours 1 Si at 1.59 Å, 1 Hf at 2.03 Å, 1 Na at 2.40 Å
O ×4 at 0.5830 0.9011 0.9664; neighbours 1 Si at 1.60 Å, 1 Hf at 1.97 Å, 1 Na at 2.92 Å
O ×4 at 0.6643 0.1952 0.9761; neighbours 1 Si at 1.60 Å, 1 Hf at 2.03 Å, 2 Na at 2.40–3.04 Å
O ×4 at 0.5614 0.0704 0.3502; neighbours 1 Si at 1.65 Å, 1 Ta at 1.98 Å, 2 Na at 2.52–3.03 Å
O ×4 at 0.7450 0.1000 0.3656; neighbours 1 Si at 1.66 Å, 1 Ta at 1.91 Å, 1 Na at 2.89 Å
O ×4 at 0.6740 0.8120 0.3564; neighbours 1 Si at 1.65 Å, 1 Ta at 1.95 Å, 1 Na at 2.67 Å
O ×4 at 0.5093 0.3157 0.4116; neighbours 1 Si at 1.60 Å, 1 Hf at 2.09 Å, 2 Na at 2.37–2.45 Å
O ×4 at 0.9081 0.0806 0.4143; neighbours 1 Si at 1.60 Å, 1 Hf at 2.07 Å, 2 Na at 2.39–2.45 Å
O ×4 at 0.5867 0.5981 0.4174; neighbours 1 Si at 1.62 Å, 1 Hf at 2.13 Å, 3 Na at 2.45–2.61 Å
O ×4 at 0.4863 0.6675 0.5846; neighbours 1 Si at 1.64 Å, 1 Ta at 2.05 Å, 3 Na at 2.44–2.62 Å
O ×4 at 0.0940 0.9402 0.5901; neighbours 1 Si at 1.63 Å, 1 Ta at 2.01 Å, 2 Na at 2.37–2.61 Å
O ×4 at 0.4216 0.3943 0.5859; neighbours 1 Si at 1.62 Å, 1 Ta at 2.00 Å, 2 Na at 2.31–2.59 Å
O ×4 at 0.3408 0.8169 0.7489; neighbours 1 Si at 1.61 Å, 1 Hf at 2.13 Å, 3 Na at 2.42–2.51 Å
O ×4 at 0.2373 0.0689 0.7457; neighbours 1 Si at 1.60 Å, 1 Hf at 2.08 Å, 2 Na at 2.39–2.48 Å
O ×4 at 0.4225 0.0914 0.7502; neighbours 1 Si at 1.60 Å, 1 Hf at 2.07 Å, 2 Na at 2.41 Å
O ×4 at 0.3168 0.1751 0.9215; neighbours 1 Si at 1.64 Å, 1 Ta at 2.06 Å, 3 Na at 2.41–2.66 Å
O ×4 at 0.4275 0.9490 0.9202; neighbours 1 Si at 1.63 Å, 1 Ta at 2.01 Å, 2 Na at 2.38–2.48 Å
O ×4 at 0.2540 0.9050 0.9174; neighbours 1 Si at 1.63 Å, 1 Ta at 2.00 Å, 2 Na at 2.44–2.53 Å
O ×4 at 0.6758 0.8218 0.0806; neighbours 1 Si at 1.60 Å, 1 Hf at 2.07 Å, 2 Na at 2.45–2.50 Å
O ×4 at 0.5756 0.0880 0.0796; neighbours 1 Si at 1.60 Å, 1 Hf at 2.08 Å, 2 Na at 2.40–2.45 Å
O ×4 at 0.7523 0.1058 0.0822; neighbours 1 Si at 1.61 Å, 1 Hf at 2.13 Å, 3 Na at 2.46–2.51 Å
O ×4 at 0.6511 0.1710 0.2545; neighbours 1 Si at 1.63 Å, 1 Ta at 2.02 Å, 2 Na at 2.42–2.48 Å
O ×4 at 0.7572 0.9341 0.2541; neighbours 1 Si at 1.63 Å, 1 Ta at 1.98 Å, 2 Na at 2.51–2.55 Å
O ×4 at 0.5908 0.8892 0.2503; neighbours 1 Si at 1.64 Å, 1 Ta at 2.06 Å, 3 Na at 2.39–2.71 Å
Volume 258.1 Å³ per formula unit, formation energy -1413 kcal/mol

---

### Zn2Ni3O5
Space group C2/m (No. 12), 20 atoms in the conventional cell
Cell: a = 9.388 Å, b = 4.193 Å, c = 6.639 Å, β = 134.88 °
Zn ×4 at 0.0991 0.5000 0.2990; neighbours 6 O at 2.10–2.14 Å
Ni ×2 at 0.5000 0.5000 0.5000; neighbours 6 O at 2.07–2.10 Å
Ni ×4 at 0.7993 0.0000 0.8995; neighbours 6 O at 2.08–2.10 Å
O ×4 at 0.0967 0.0000 0.2947; neighbours 3 Ni at 2.08–2.10 Å, 3 Zn at 2.10–2.14 Å
O ×2 at 0.0000 0.5000 0.5000; neighbours 4 Ni at 2.10 Å, 2 Zn at 2.10 Å
O ×4 at 0.7949 0.5000 0.8959; neighbours 4 Ni at 2.07–2.10 Å, 2 Zn at 2.12 Å
Volume 92.6 Å³ per formula unit, formation energy -331 kcal/mol